## Relaxed crystal structure (computed, machine-learned potential, ±5 kJ/mol per atom)

Nd2PdSb3
Space group Pm (No. 6), 6 atoms in the conventional cell
Cell: a = 4.300 Å, b = 4.266 Å, c = 8.598 Å, β = 91.30 °
Nd ×1 at 0.7598 0.0000 0.1036
Nd ×1 at 0.2406 0.0000 0.7162
Sb ×1 at 0.7459 0.5000 0.8340
Sb ×1 at 0.2716 0.5000 0.3578
Sb ×1 at 0.7268 0.0000 0.4476
Pd ×1 at 0.2553 0.5000 0.0408
Volume 157.7 Å³ per formula unit, formation energy −543 kJ/mol